Relaxed crystal structures (computed, from a machine-learned potential, ±3 kJ/mol per atom)

### LiSrAlF6
Space group P-31c (No. 163), 18 atoms in the conventional cell
Cell: a = 5.040 Å, c = 10.239 Å
Sr ×2; neighbours 6 F at 2.42 Å
Li ×2; neighbours 6 F at 2.00 Å
Al ×2; neighbours 6 F at 1.80 Å
F ×12; neighbours 1 Al at 1.80 Å, 1 Li at 2.00 Å, 1 Sr at 2.42 Å
Volume 112.6 Å³ per formula unit, formation energy -3394 kJ/mol
Same arrangement of atoms: LiCaCoF6, LiCaCrF6, DyCrTeO6, NdCrTeO6

### LiSrAlF6
Space group P2_1/c (No. 14), 36 atoms in the conventional cell
Cell: a = 5.002 Å, b = 10.182 Å, c = 8.324 Å, β = 90.64 °
Sr ×4; neighbours 11 F at 2.37–3.16 Å
Li ×4; neighbours 4 F at 1.83–1.92 Å
Al ×4; neighbours 6 F at 1.75–1.84 Å
F ×4; neighbours 1 Al at 1.75 Å, 2 Sr at 2.37–3.16 Å
F ×4; neighbours 1 Al at 1.84 Å, 1 Li at 1.89 Å, 2 Sr at 2.51–2.61 Å
F ×4; neighbours 1 Al at 1.80 Å, 1 Li at 1.85 Å, 1 Sr at 2.68 Å
F ×4; neighbours 1 Al at 1.77 Å, 1 Li at 1.83 Å, 1 Sr at 2.68 Å
F ×4; neighbours 1 Al at 1.80 Å, 3 Sr at 2.51–3.09 Å
F ×4; neighbours 1 Al at 1.84 Å, 1 Li at 1.92 Å, 2 Sr at 2.55–2.62 Å
Volume 106.0 Å³ per formula unit, formation energy -3384 kJ/mol

### MgAlF5
Space group Immm (No. 71), 14 atoms in the conventional cell
Cell: a = 3.497 Å, b = 6.099 Å, c = 7.311 Å
Mg ×2; neighbours 6 F at 1.88–2.14 Å
Al ×2; neighbours 6 F at 1.75–1.82 Å
F ×4; neighbours 1 Al at 1.82 Å, 2 Mg at 2.14 Å
F ×4; neighbours 1 Al at 1.77 Å, 1 Mg at 1.88 Å
F ×2; neighbours 2 Al at 1.75 Å
Volume 78.0 Å³ per formula unit, formation energy -2611 kJ/mol

### MgAlNF6
Space group Imma (No. 74), 36 atoms in the conventional cell
Cell: a = 6.886 Å, b = 8.466 Å, c = 8.877 Å
Mg ×4; neighbours 4 F at 1.88 Å
Al ×4; neighbours 6 F at 1.79–1.81 Å
N ×4; neighbours 1 F at 1.36 Å
F ×4; neighbours 2 Al at 1.81 Å
F ×4; neighbours 1 N at 1.36 Å
F ×16; neighbours 1 Al at 1.79 Å, 1 Mg at 1.88 Å
Volume 129.4 Å³ per formula unit, formation energy -2310 kJ/mol

### Na2MgAlF7
Space group Imma (No. 74), 44 atoms in the conventional cell
Cell: a = 7.004 Å, b = 9.926 Å, c = 7.278 Å
Na ×4; neighbours 8 F at 2.40–2.73 Å
Na ×4; neighbours 8 F at 2.20–2.67 Å
Mg ×4; neighbours 6 F at 1.94 Å
Al ×4; neighbours 6 F at 1.79–1.83 Å
F ×4; neighbours 2 Mg at 1.94 Å, 2 Na at 2.67 Å
F ×8; neighbours 1 Al at 1.83 Å, 3 Na at 2.20–2.40 Å
F ×16; neighbours 1 Al at 1.79 Å, 1 Mg at 1.95 Å, 2 Na at 2.52–2.73 Å
Volume 126.5 Å³ per formula unit, formation energy -3857 kJ/mol

### MgAlO2F5
Space group Imma (No. 74), 36 atoms in the conventional cell
Cell: a = 6.964 Å, b = 10.079 Å, c = 6.878 Å
Mg ×4; neighbours 4 F at 1.92 Å, 2 O at 2.26 Å
Al ×4; neighbours 6 F at 1.79–1.82 Å
O ×8; neighbours 1 Mg at 2.26 Å
F ×16; neighbours 1 Al at 1.79 Å, 1 Mg at 1.92 Å
F ×4; neighbours 2 Al at 1.82 Å
Volume 120.7 Å³ per formula unit, formation energy -2089 kJ/mol